Crystal structure (calculated, from a machine-learned potential, ±0.05 eV per atom)

### LiZr2Re
Space group Fm-3m (No. 225), 16 atoms in the conventional cell
Cell: a = 6.587 Å
Li ×4 at 0.5000 0.5000 0.5000; neighbours 8 Zr at 2.85 Å, 6 Re at 3.29 Å
Zr ×8 at 0.2500 0.2500 0.2500; neighbours 4 Li at 2.85 Å, 4 Re at 2.85 Å, 6 Zr at 3.29 Å
Re ×4 at 0.0000 0.0000 0.0000; neighbours 8 Zr at 2.85 Å, 6 Li at 3.29 Å
Volume 71.5 Å³ per formula unit, formation energy -0.30 eV per formula unit